Relaxed crystal structures (computed, machine-learned potential, ±0.03 eV per atom)

TlCr2FeO10
Space group C2/m (No. 12), 28 atoms in the conventional cell
Cell: a = 10.479 Å, b = 5.594 Å, c = 6.748 Å, β = 110.88 °
Tl ×2 at 0.0000 0.0000 0.5000; neighbours 6 O at 2.24–2.32 Å
Cr ×4 at 0.8745 0.5000 0.6498; neighbours 4 O at 1.57–1.73 Å
Fe ×2 at 0.5000 0.5000 0.0000; neighbours 6 O at 1.61–2.13 Å
O ×4 at 0.8399 0.0000 0.9675; neighbours 1 Fe at 1.61 Å
O ×8 at 0.9668 0.7583 0.7420; neighbours 1 Cr at 1.73 Å, 1 Fe at 2.13 Å, 1 Tl at 2.24 Å
O ×4 at 0.6621 0.0000 0.5976; neighbours 1 Cr at 1.57 Å
O ×4 at 0.7325 0.5000 0.6975; neighbours 1 Cr at 1.63 Å, 1 Tl at 2.32 Å
Volume 184.8 Å³ per formula unit, formation energy -15.59 eV per formula unit

Zn2CrFe3O8
Space group R-3m (No. 166), 42 atoms in the conventional cell
Cell: a = 5.926 Å, c = 14.497 Å
Zn ×6 at 0.6667 0.3333 0.9590; neighbours 4 O at 1.96 Å
Cr ×3 at 0.3333 0.6667 0.6667; neighbours 6 O at 1.99 Å
Fe ×9 at 0.1667 0.8333 0.8333; neighbours 6 O at 2.01 Å
O ×6 at 0.6667 0.3333 0.5725; neighbours 1 Zn at 1.96 Å, 3 Fe at 2.01 Å
O ×18 at 0.4850 0.5150 0.7523; neighbours 1 Zn at 1.97 Å, 1 Cr at 1.99 Å, 2 Fe at 2.02 Å
Volume 147.0 Å³ per formula unit, formation energy -26.55 eV per formula unit

CrFeS4
Space group C2/m (No. 12), 24 atoms in the conventional cell
Cell: a = 11.561 Å, b = 7.086 Å, c = 6.672 Å, β = 123.96 °
Cr ×4 at 0.2500 0.2500 0.0000; neighbours 6 S at 2.37–2.42 Å
Fe ×4 at 0.1247 0.5000 0.3378; neighbours 4 S at 2.23–2.31 Å
S ×8 at 0.9951 0.2306 0.1507; neighbours 1 S at 2.08 Å, 1 Fe at 2.31 Å, 1 Cr at 2.42 Å
S ×4 at 0.3010 0.5000 0.2833; neighbours 1 Fe at 2.26 Å, 2 Cr at 2.41 Å
S ×4 at 0.1981 0.5000 0.7260; neighbours 1 Fe at 2.23 Å, 2 Cr at 2.37 Å
Volume 113.3 Å³ per formula unit, formation energy -2.72 eV per formula unit

Cr2FeSeS3
Space group Cm (No. 8), 14 atoms in the conventional cell
Cell: a = 12.920 Å, b = 3.491 Å, c = 6.024 Å, β = 116.80 °
Cr ×2 at 0.2436 0.5000 0.7663; neighbours 5 S at 2.36–2.47 Å, 1 Se at 2.51 Å
Cr ×2 at 0.2623 0.0000 0.2446; neighbours 4 S at 2.36–2.44 Å, 2 Se at 2.55 Å
Fe ×2 at 0.4947 0.5000 0.9818; neighbours 4 S at 2.42–2.51 Å, 2 Se at 2.61 Å
Se ×2 at 0.1321 0.5000 0.3007; neighbours 3 Cr at 2.51–2.55 Å, 2 Fe at 2.61 Å
S ×2 at 0.3616 0.0000 0.6976; neighbours 3 Cr at 2.44–2.47 Å, 2 Fe at 2.51 Å
S ×2 at 0.3747 0.5000 0.1994; neighbours 3 Cr at 2.36–2.39 Å, 1 Fe at 2.44 Å
S ×2 at 0.1312 0.0000 0.8096; neighbours 3 Cr at 2.36–2.39 Å, 1 Fe at 2.42 Å
Volume 121.3 Å³ per formula unit, formation energy -5.30 eV per formula unit

Cr2FeSeS3
Space group Imm2 (No. 44), 28 atoms in the conventional cell
Cell: a = 7.124 Å, b = 7.154 Å, c = 10.087 Å
Cr ×4 at 0.2521 0.5000 0.4948; neighbours 5 S at 2.41 Å, 1 Se at 2.50 Å
Cr ×4 at 0.5000 0.7427 0.2497; neighbours 4 S at 2.40 Å, 2 Se at 2.50 Å
Fe ×2 at 0.5000 0.5000 0.8951; neighbours 2 S at 2.30 Å, 2 Se at 2.42 Å
Fe ×2 at 0.0000 0.5000 0.1195; neighbours 4 S at 2.35 Å
Se ×4 at 0.7624 0.5000 0.7428; neighbours 1 Fe at 2.42 Å, 3 Cr at 2.50 Å
S ×4 at 0.0000 0.7243 0.5121; neighbours 1 Fe at 2.30 Å, 3 Cr at 2.41 Å
S ×4 at 0.7334 0.5000 0.2558; neighbours 1 Fe at 2.35 Å, 3 Cr at 2.40 Å
S ×4 at 0.5000 0.2720 0.4873; neighbours 1 Fe at 2.36 Å, 3 Cr at 2.40 Å
Volume 128.5 Å³ per formula unit, formation energy -5.43 eV per formula unit

Zn3Cr8FeS16
Space group R3m (No. 160), 84 atoms in the conventional cell
Cell: a = 7.047 Å, c = 34.517 Å
Zn ×3 at 0.6667 0.3333 0.1458; neighbours 4 S at 2.33 Å
Zn ×3 at 0.0000 0.0000 0.1875; neighbours 4 S at 2.33 Å
Zn ×3 at 0.6667 0.3333 0.0208; neighbours 4 S at 2.33 Å
Cr ×3 at 0.6667 0.3333 0.3332; neighbours 6 S at 2.40 Å
Cr ×3 at 0.3333 0.6667 0.1667; neighbours 6 S at 2.40 Å
Cr ×9 at 0.5003 0.4997 0.2500; neighbours 6 S at 2.40 Å
Cr ×9 at 0.1667 0.8333 0.0834; neighbours 6 S at 2.40 Å
Fe ×3 at 0.0000 0.0000 0.3125; neighbours 4 S at 2.32 Å
S ×3 at 0.6667 0.3333 0.2132; neighbours 1 Zn at 2.33 Å, 3 Cr at 2.40 Å
S ×3 at 0.3333 0.6667 0.0465; neighbours 1 Fe at 2.32 Å, 3 Cr at 2.40 Å
S ×9 at 0.8206 0.1794 0.2900; neighbours 1 Fe at 2.32 Å, 3 Cr at 2.40 Å
S ×9 at 0.4870 0.5130 0.1234; neighbours 1 Zn at 2.33 Å, 3 Cr at 2.40 Å
S ×3 at 0.3333 0.6667 0.2867; neighbours 1 Zn at 2.33 Å, 3 Cr at 2.40 Å
S ×3 at 0.0000 0.0000 0.1201; neighbours 1 Zn at 2.33 Å, 3 Cr at 2.40 Å
S ×9 at 0.1797 0.8203 0.2100; neighbours 1 Zn at 2.33 Å, 3 Cr at 2.40 Å
S ×9 at 0.8465 0.1535 0.0433; neighbours 1 Zn at 2.33 Å, 3 Cr at 2.40 Å
Volume 494.9 Å³ per formula unit, formation energy -26.82 eV per formula unit